Crystal structure (calculated, from a machine-learned potential, ±1.2 kcal/mol per atom)

Mn4Co11Ge5
Space group R-3m (No. 166), 60 atoms in the conventional cell
Cell: a = 4.044 Å, c = 49.525 Å
Mn ×6 at 0.6667 0.3333 0.9336; neighbours 8 Co at 2.48–2.50 Å, 6 Ge at 2.85 Å
Mn ×6 at 0.3333 0.6667 0.8667; neighbours 8 Co at 2.48 Å, 6 Ge at 2.86 Å
Co ×6 at 0.0000 0.0000 0.7498; neighbours 4 Ge at 2.46–2.48 Å, 4 Mn at 2.48 Å, 6 Co at 2.86–2.88 Å
Co ×6 at 0.6667 0.3333 0.8835; neighbours 4 Ge at 2.48 Å, 4 Mn at 2.48 Å, 6 Co at 2.86 Å
Co ×6 at 0.3333 0.6667 0.8166; neighbours 4 Mn at 2.48 Å, 4 Ge at 2.48 Å, 6 Co at 2.86 Å
Co ×6 at 0.6667 0.3333 0.6825; neighbours 4 Ge at 2.44–2.49 Å, 9 Co at 2.46–2.86 Å, 1 Mn at 2.50 Å
Co ×6 at 0.0000 0.0000 0.9509; neighbours 7 Co at 2.43–2.88 Å, 4 Ge at 2.46–2.51 Å, 3 Mn at 2.49 Å
Co ×3 at 0.3333 0.6667 0.6667; neighbours 8 Co at 2.43–2.46 Å, 6 Ge at 2.86 Å
Ge ×6 at 0.3333 0.6667 0.7665; neighbours 8 Co at 2.48–2.51 Å, 6 Mn at 2.86 Å
Ge ×3 at 0.6667 0.3333 0.8333; neighbours 8 Co at 2.48 Å, 6 Mn at 2.86 Å
Ge ×6 at 0.0000 0.0000 0.7001; neighbours 11 Co at 2.44–2.86 Å, 3 Mn at 2.85 Å
Volume 233.8 Å³ per formula unit, formation energy -120 kcal/mol

---

Crystal structures (±5 kJ/mol per atom)

Ba4NdIr3O12
Space group C2/m (No. 12), 40 atoms in the conventional cell
Cell: a = 10.206 Å, b = 5.882 Å, c = 10.591 Å, β = 111.60 °
Ba ×4 at 0.6298 0.5000 0.3894; neighbours 12 O at 2.71–3.52 Å
Ba ×4 at 0.2237 0.5000 0.1480; neighbours 12 O at 2.76–3.36 Å
Nd ×2 at 0.0000 0.0000 0.0000; neighbours 6 O at 2.25–2.27 Å
Ir ×4 at 0.4279 0.0000 0.2452; neighbours 6 O at 1.94–2.05 Å, 1 Ir at 2.52 Å
Ir ×2 at 0.5000 0.0000 0.5000; neighbours 6 O at 2.02 Å, 2 Ir at 2.52 Å
O ×8 at 0.3812 0.7662 0.3659; neighbours 2 Ir at 2.03–2.05 Å, 4 Ba at 2.76–3.06 Å
O ×4 at 0.2379 0.0000 0.1097; neighbours 1 Ir at 1.94 Å, 1 Nd at 2.27 Å, 4 Ba at 2.90–3.52 Å
O ×4 at 0.6258 0.0000 0.3909; neighbours 2 Ir at 2.02–2.04 Å, 4 Ba at 2.71–3.08 Å
O ×8 at 0.4831 0.7636 0.1473; neighbours 1 Ir at 1.94 Å, 1 Nd at 2.25 Å, 4 Ba at 2.82–3.36 Å
Volume 295.6 Å³ per formula unit, formation energy -4252 kJ/mol

MgCo2O4
Space group C2/m (No. 12), 14 atoms in the conventional cell
Cell: a = 10.579 Å, b = 3.009 Å, c = 4.931 Å, β = 114.37 °
Mg ×2 at 0.5000 0.0000 0.5000; neighbours 6 O at 2.03–2.11 Å
Co ×4 at 0.2906 0.5000 0.7948; neighbours 6 O at 1.83–2.28 Å
O ×4 at 0.3634 0.5000 0.5174; neighbours 3 Co at 1.83–2.28 Å, 2 Mg at 2.11 Å
O ×4 at 0.3660 0.0000 0.0636; neighbours 3 Co at 1.95–2.05 Å, 1 Mg at 2.03 Å
Volume 71.5 Å³ per formula unit, formation energy -1086 kJ/mol

NdBiO3
Space group R3m (No. 160), 15 atoms in the conventional cell
Cell: a = 6.432 Å, c = 8.120 Å
Nd ×3 at 0.3333 0.6667 0.0823; neighbours 6 O at 2.27–2.46 Å
Bi ×3 at 0.0000 0.0000 0.0234; neighbours 3 O at 2.09 Å
O ×9 at 0.1444 0.2889 0.1869; neighbours 1 Bi at 2.09 Å, 2 Nd at 2.27–2.46 Å
Volume 97.0 Å³ per formula unit, formation energy -1151 kJ/mol

CsCaBr3
Space group Pm-3m (No. 221), 5 atoms in the conventional cell
Cell: a = 5.648 Å
Cs ×1 at 0.0000 0.0000 0.0000; neighbours 12 Br at 3.99 Å
Ca ×1 at 0.5000 0.5000 0.5000; neighbours 6 Br at 2.82 Å
Br ×3 at 0.5000 0.0000 0.5000; neighbours 2 Ca at 2.82 Å, 4 Cs at 3.99 Å
Volume 180.2 Å³ per formula unit, formation energy -1096 kJ/mol

CeSe2
Space group P1 (No. 1), 12 atoms in the conventional cell
Cell: a = 5.246 Å, b = 8.343 Å, c = 9.013 Å, α = 98.43 °, β = 106.44 °, γ = 90.76 °
Ce ×1 at 0.2354 0.8834 0.3272; neighbours 7 Se at 2.86–3.04 Å
Ce ×1 at 0.9528 0.1029 0.7641; neighbours 7 Se at 2.89–3.17 Å
Ce ×1 at 0.3857 0.5402 0.6335; neighbours 6 Se at 2.86–3.09 Å
Ce ×1 at 0.6872 0.3392 0.2134; neighbours 9 Se at 2.99–3.94 Å
Se ×1 at 0.2373 0.5286 0.3017; neighbours 4 Ce at 2.86–3.11 Å
Se ×1 at 0.8627 0.3940 0.5819; neighbours 4 Ce at 2.87–3.15 Å
Se ×1 at 0.5038 0.2723 0.8422; neighbours 1 Se at 2.40 Å, 4 Ce at 2.96–3.17 Å
Se ×1 at 0.6707 0.8093 0.2017; neighbours 2 Se at 2.46–2.85 Å, 3 Ce at 2.86–3.94 Å
Se ×1 at 0.4059 0.8983 0.6770; neighbours 4 Ce at 2.95–3.16 Å
Se ×1 at 0.7725 0.0604 0.3931; neighbours 1 Se at 2.46 Å, 4 Ce at 2.99–3.17 Å
Se ×1 at 0.1272 0.1282 0.1010; neighbours 4 Ce at 2.89–3.23 Å
Se ×1 at 0.6696 0.5431 0.9632; neighbours 2 Se at 2.40–2.85 Å, 2 Ce at 2.92–3.00 Å
Volume 93.4 Å³ per formula unit, formation energy -491 kJ/mol

Eu3W
Space group P6_3/mmc (No. 194), 8 atoms in the conventional cell
Cell: a = 7.054 Å, c = 5.408 Å
Eu ×6 at 0.3542 0.1771 0.7500; neighbours 12 Eu at 3.31–4.79 Å, 4 W at 3.31–3.53 Å
W ×2 at 0.6667 0.3333 0.2500; neighbours 12 Eu at 3.31–3.53 Å
Volume 116.5 Å³ per formula unit, formation energy 355 kJ/mol